# Relaxed crystal structures (calculated, ±5 kJ/mol per atom)

### CoH31B10C18O
Space group P2_1/c (No. 14), 244 atoms in the conventional cell
Cell: a = 8.674 Å, b = 23.434 Å, c = 11.642 Å, β = 121.95 °
Co: neighbours 7 C at 2.03–2.16 Å, 2 B at 2.14–2.16 Å
B: neighbours 1 H at 1.19 Å, 0 to 1 C at 1.57–1.83 Å, 3 to 5 B at 1.74–1.94 Å, 0 to 1 Co at 2.14–2.16 Å
H: neighbours 0 to 1 C at 1.08–1.10 Å, 0 to 1 B at 1.19 Å
C: neighbours 1 to 3 C at 1.36–1.54 Å, 0 to 2 B at 1.57–1.83 Å, 0 to 1 Co at 2.03–2.16 Å, 0 to 2 H at 1.08–1.10 Å, 0 to 1 O at 1.42 Å
O: neighbours 2 C at 1.42 Å
Volume 502.0 Å³ per formula unit, formation energy -581 kJ/mol

### SiO2
Space group C2 (No. 5), 24 atoms in the conventional cell
Cell: a = 6.930 Å, b = 8.348 Å, c = 5.438 Å, β = 101.12 °
Si ×4 at 0.2837 0.9994 0.7107; neighbours 4 O at 1.60–1.62 Å
Si ×4 at 0.2695 0.1253 0.2076; neighbours 4 O at 1.60–1.62 Å
O ×4 at 0.8229 0.0815 0.0809; neighbours 2 Si at 1.62 Å
O ×4 at 0.4995 0.0776 0.2499; neighbours 2 Si at 1.61 Å
O ×4 at 0.7224 0.8105 0.2430; neighbours 2 Si at 1.60 Å
O ×4 at 0.8181 0.0296 0.5790; neighbours 2 Si at 1.62 Å
Volume 38.6 Å³ per formula unit, formation energy -897 kJ/mol

### Na4Mg3HfP2S4O24
Space group P1 (No. 1), 114 atoms in the conventional cell
Cell: a = 8.721 Å, b = 8.725 Å, c = 21.861 Å, α = 90.35 °, β = 90.02 °, γ = 119.95 °
Na: neighbours 6 to 8 O at 2.25–3.03 Å
Hf: neighbours 6 O at 1.99–2.14 Å
Mg: neighbours 6 O at 1.95–2.23 Å
P: neighbours 4 O at 1.49–1.58 Å
S: neighbours 4 O at 1.44–1.51 Å
O: neighbours 0 to 1 S at 1.44–1.51 Å, 0 to 1 Mg at 1.95–2.23 Å, 0 to 3 Na at 2.25–3.03 Å, 0 to 1 P at 1.49–1.58 Å, 0 to 1 Hf at 1.99–2.14 Å
Volume 480.4 Å³ per formula unit, formation energy -8898 kJ/mol

### LiCoSiO4
Space group Pca2_1 (No. 29), 56 atoms in the conventional cell
Cell: a = 10.073 Å, b = 5.050 Å, c = 12.975 Å
Li ×4 at 0.5371 0.0724 0.7551; neighbours 4 O at 1.97–2.02 Å
Li ×4 at 0.7057 0.5569 0.0004; neighbours 4 O at 1.98–2.01 Å
Co ×4 at 0.5386 0.9091 0.5036; neighbours 4 O at 1.85 Å
Co ×4 at 0.7093 0.5606 0.7481; neighbours 4 O at 1.85 Å
Si ×4 at 0.5406 0.4227 0.3753; neighbours 4 O at 1.62 Å
Si ×4 at 0.7143 0.0560 0.1280; neighbours 4 O at 1.63 Å
O ×4 at 0.4891 0.8929 0.8849; neighbours 1 Si at 1.63 Å, 1 Co at 1.86 Å, 1 Li at 1.97 Å
O ×4 at 0.4815 0.5654 0.4781; neighbours 1 Si at 1.63 Å, 1 Co at 1.86 Å, 1 Li at 2.01 Å
O ×4 at 0.5345 0.4609 0.7740; neighbours 1 Si at 1.63 Å, 1 Co at 1.86 Å, 1 Li at 1.98 Å
O ×4 at 0.5550 0.0047 0.1226; neighbours 1 Si at 1.63 Å, 1 Co at 1.86 Å, 1 Li at 1.99 Å
O ×4 at 0.6982 0.4872 0.3677; neighbours 1 Si at 1.62 Å, 1 Co at 1.85 Å, 1 Li at 2.01 Å
O ×4 at 0.7196 0.9178 0.5269; neighbours 1 Si at 1.63 Å, 1 Co at 1.85 Å, 1 Li at 2.00 Å
O ×4 at 0.7800 0.9230 0.2301; neighbours 1 Si at 1.63 Å, 1 Co at 1.85 Å, 1 Li at 2.02 Å
O ×4 at 0.7473 0.3718 0.1308; neighbours 1 Si at 1.63 Å, 1 Co at 1.85 Å, 1 Li at 1.98 Å
Volume 82.5 Å³ per formula unit, formation energy -1507 kJ/mol

### NbO2
Space group Cmcm (No. 63), 12 atoms in the conventional cell
Cell: a = 2.930 Å, b = 5.149 Å, c = 9.631 Å
Nb ×4 at 0.0000 0.3473 0.2500; neighbours 6 O at 2.02–2.09 Å
O ×8 at 0.0000 0.3329 0.8716; neighbours 3 Nb at 2.02–2.09 Å
Volume 36.3 Å³ per formula unit, formation energy -676 kJ/mol

### Tc2ReSi
Space group Pmm2 (No. 25), 4 atoms in the conventional cell
Cell: a = 2.801 Å, b = 3.944 Å, c = 5.044 Å
Re ×1 at 0.0000 0.5000 0.2488; neighbours 8 Tc at 2.41–3.69 Å, 4 Si at 2.75 Å, 2 Re at 2.80 Å
Si ×1 at 0.5000 0.0000 0.9912; neighbours 6 Tc at 2.51–2.66 Å, 4 Re at 2.75 Å
Tc ×1 at 0.0000 0.5000 0.7717; neighbours 4 Re at 2.41–3.69 Å, 4 Si at 2.66 Å, 6 Tc at 2.80 Å
Tc ×1 at 0.5000 0.0000 0.4883; neighbours 2 Si at 2.51–2.54 Å, 4 Re at 2.70 Å, 6 Tc at 2.80 Å
Volume 55.7 Å³ per formula unit, formation energy -25 kJ/mol

### CuPr2S2O
Space group P1 (No. 1), 6 atoms in the conventional cell
Cell: a = 3.788 Å, b = 3.788 Å, c = 9.601 Å, α = 98.42 °, β = 99.97 °, γ = 90.00 °
Pr ×1 at 0.7739 0.8466 0.6512; neighbours 2 O at 2.36 Å, 4 S at 2.91 Å
Pr ×1 at 0.1425 0.2370 0.3488; neighbours 2 O at 2.36 Å, 4 S at 2.91 Å
Cu ×1 at 0.4590 0.5407 0.0001; neighbours 2 S at 2.14 Å
S ×1 at 0.5884 0.6925 0.2267; neighbours 1 Cu at 2.14 Å, 4 Pr at 2.91 Å
S ×1 at 0.3271 0.3931 0.7733; neighbours 1 Cu at 2.14 Å, 4 Pr at 2.91 Å
O ×1 at 0.7090 0.2901 0.5000; neighbours 4 Pr at 2.36 Å
Volume 134.2 Å³ per formula unit, formation energy -1210 kJ/mol

### Na3Co4O8
Space group R-3m (No. 166), 45 atoms in the conventional cell
Cell: a = 5.671 Å, c = 15.804 Å
Na ×9 at 0.5000 0.0000 0.5000; neighbours 6 O at 2.32 Å
Co ×9 at 0.6667 0.8333 0.3333; neighbours 6 O at 1.91 Å
Co ×3 at 0.6667 0.3333 0.3333; neighbours 6 O at 1.89 Å
O ×6 at 0.3333 0.6667 0.3963; neighbours 3 Co at 1.92 Å, 3 Na at 2.32 Å
O ×18 at 0.8320 0.6641 0.3948; neighbours 3 Co at 1.89–1.91 Å, 2 Na at 2.33 Å
Volume 146.7 Å³ per formula unit, formation energy -2186 kJ/mol

---

# Relaxed crystal structure

VBC
Space group P6_3/mmc (No. 194), 6 atoms in the conventional cell
Cell: a = 2.763 Å, c = 6.973 Å
V ×2; neighbours 6 B at 2.36 Å, 6 C at 2.36 Å, 8 V at 2.76–3.49 Å
B ×2; neighbours 3 C at 1.60 Å, 6 V at 2.36 Å
C ×2; neighbours 3 B at 1.60 Å, 6 V at 2.36 Å
Volume 23.0 Å³ per formula unit, formation energy -54 kJ/mol
Same arrangement of atoms: LuBC, KZnP, ScBC, ZrBC